# Crystal structure (computed, ±0.03 eV/atom)

### SrSmCl2F2
Space group P4mm (No. 99), 6 atoms in the conventional cell
Cell: a = 4.098 Å, c = 6.934 Å
Sr ×1 at 0.5000 0.5000 0.7984; neighbours 4 F at 2.48 Å, 5 Cl at 3.08 Å
Sm ×1 at 0.0000 0.0000 0.2050; neighbours 4 F at 2.50 Å, 5 Cl at 3.05–3.08 Å
Cl ×1 at 0.5000 0.5000 0.3547; neighbours 1 Sr at 3.08 Å, 4 Sm at 3.08 Å
Cl ×1 at 0.0000 0.0000 0.6444; neighbours 1 Sm at 3.05 Å, 4 Sr at 3.09 Å
F ×2 at 0.5000 0.0000 0.9988; neighbours 2 Sr at 2.48 Å, 2 Sm at 2.50 Å
Volume 116.4 Å³ per formula unit, formation energy −3.562 eV/atom